# Relaxed crystal structures (computed, ±5 kJ/mol per atom)

CuW6H32Cl12O22
Space group P-1 (No. 2), 73 atoms in the conventional cell
Cell: a = 8.482 Å, b = 9.503 Å, c = 12.091 Å, α = 104.34 °, β = 101.28 °, γ = 98.31 °
Cu ×1 at 0.5000 0.0000 0.5000; neighbours 4 O at 1.93 Å, 2 Cl at 2.85 Å
H ×2 at 0.4980 0.1749 0.3796; neighbours 1 O at 0.98 Å
H ×2 at 0.6793 0.1503 0.4118; neighbours 1 O at 0.98 Å
H ×2 at 0.2085 0.9804 0.3712; neighbours 1 O at 0.98 Å
H ×2 at 0.2129 0.0692 0.5037; neighbours 1 O at 0.98 Å
H ×2 at 0.9348 0.8779 0.3486; neighbours 1 O at 0.98 Å
H ×2 at 0.7997 0.7541 0.3525; neighbours 1 O at 0.97 Å
H ×2 at 0.9755 0.7304 0.7796; neighbours 1 O at 0.96 Å
H ×2 at 0.0185 0.7575 0.6677; neighbours 1 O at 0.97 Å
H ×2 at 0.6510 0.6765 0.7020; neighbours 1 O at 0.97 Å
H ×2 at 0.6518 0.6376 0.5716; neighbours 1 O at 0.98 Å
H ×2 at 0.1518 0.6429 0.5205; neighbours 1 O at 0.97 Å
H ×2 at 0.0493 0.7574 0.4843; neighbours 1 O at 0.97 Å
H ×2 at 0.9686 0.9720 0.7604; neighbours 1 O at 0.99 Å
H ×2 at 0.9967 0.1438 0.8224; neighbours 1 O at 0.96 Å
H ×2 at 0.7613 0.5368 0.3978; neighbours 1 O at 0.96 Å
H ×2 at 0.6150 0.4469 0.4238; neighbours 1 O at 0.98 Å
W ×2 at 0.6189 0.6855 0.9803; neighbours 2 O at 1.90 Å, 3 Cl at 2.38–2.45 Å, 2 W at 2.70 Å
W ×2 at 0.5557 0.3980 0.8530; neighbours 2 O at 1.90 Å, 3 Cl at 2.41–2.45 Å, 3 W at 2.70–2.89 Å
W ×2 at 0.7106 0.4962 0.1019; neighbours 2 O at 1.90 Å, 3 Cl at 2.40–2.45 Å, 3 W at 2.70–2.89 Å
Cl ×2 at 0.6203 0.2596 0.1394; neighbours 2 W at 2.45 Å
Cl ×2 at 0.5586 0.8538 0.1475; neighbours 2 W at 2.44 Å
Cl ×2 at 0.8166 0.3520 0.9480; neighbours 2 W at 2.43 Å
Cl ×2 at 0.6124 0.2855 0.6675; neighbours 1 W at 2.41 Å, 1 Cu at 2.85 Å
Cl ×2 at 0.7727 0.9009 0.9550; neighbours 1 W at 2.38 Å
Cl ×2 at 0.9660 0.5131 0.2369; neighbours 1 W at 2.40 Å
O ×2 at 0.6668 0.5792 0.8392; neighbours 2 W at 1.90 Å
O ×2 at 0.6507 0.5959 0.2406; neighbours 2 W at 1.91 Å
O ×2 at 0.8171 0.6742 0.0800; neighbours 2 W at 1.90 Å
O ×2 at 0.5633 0.0991 0.3885; neighbours 2 H at 0.98 Å, 1 Cu at 1.94 Å
O ×2 at 0.2789 0.0282 0.4501; neighbours 2 H at 0.98 Å, 1 Cu at 1.93 Å
O ×2 at 0.8850 0.8364 0.4035; neighbours 2 H at 0.97 Å
O ×2 at 0.9571 0.7896 0.7262; neighbours 2 H at 0.96 Å
O ×2 at 0.5845 0.6707 0.6257; neighbours 2 H at 0.97 Å
O ×2 at 0.1262 0.7402 0.5482; neighbours 2 H at 0.97 Å
O ×2 at 0.9599 0.0693 0.7474; neighbours 2 H at 0.96–0.99 Å
O ×2 at 0.7264 0.5051 0.4606; neighbours 2 H at 0.96–0.98 Å
Volume 906.6 Å³ per formula unit, formation energy -8378 kJ/mol

Rb3Ca
Space group P6_3/mmc (No. 194), 8 atoms in the conventional cell
Cell: a = 9.344 Å, c = 7.595 Å
Rb ×6 at 0.3447 0.1723 0.7500; neighbours 8 Rb at 4.51–4.83 Å, 4 Ca at 4.61–4.67 Å
Ca ×2 at 0.6667 0.3333 0.2500; neighbours 12 Rb at 4.61–4.67 Å
Volume 287.1 Å³ per formula unit, formation energy 58 kJ/mol
Same arrangement of atoms: FeCu3, Tb3Nd, DyEr3, K3Pm

Mg2La3CrS8
Space group R-3m (No. 166), 42 atoms in the conventional cell
Cell: a = 8.011 Å, c = 19.146 Å
La ×9 at 0.3333 0.1667 0.6667; neighbours 6 S at 2.80–2.86 Å
Mg ×6 at 0.6667 0.3333 0.4595; neighbours 4 S at 2.39–2.56 Å
Cr ×3 at 0.0000 0.0000 0.5000; neighbours 6 S at 2.55 Å
S ×18 at 0.3083 0.1542 0.4272; neighbours 1 Cr at 2.55 Å, 1 Mg at 2.56 Å, 2 La at 2.86 Å
S ×6 at 0.0000 0.0000 0.7491; neighbours 1 Mg at 2.39 Å, 3 La at 2.80 Å
Volume 354.7 Å³ per formula unit, formation energy -2401 kJ/mol
Same arrangement of atoms: Mg2Ga3WS8, Mg2Ni3MnS8, Cu2FeZr3S8, Li2Co3SbO8

Rb3TmCl6
Space group C2/c (No. 15), 80 atoms in the conventional cell
Cell: a = 25.392 Å, b = 7.811 Å, c = 12.570 Å, β = 99.48 °
Rb ×8 at 0.5519 0.7418 0.9369; neighbours 10 Cl at 3.36–4.15 Å
Rb ×8 at 0.6540 0.8173 0.6458; neighbours 8 Cl at 3.15–3.57 Å
Rb ×8 at 0.8378 0.8150 0.6976; neighbours 8 Cl at 3.21–3.64 Å
Tm ×4 at 0.5000 0.2931 0.7500; neighbours 6 Cl at 2.57–2.62 Å
Tm ×4 at 0.7500 0.7500 0.0000; neighbours 6 Cl at 2.59–2.61 Å
Cl ×8 at 0.6706 0.9501 0.9215; neighbours 1 Tm at 2.61 Å, 4 Rb at 3.21–3.57 Å
Cl ×8 at 0.9397 0.5665 0.8213; neighbours 1 Tm at 2.59 Å, 5 Rb at 3.15–4.15 Å
Cl ×8 at 0.8229 0.9646 0.9655; neighbours 1 Tm at 2.59 Å, 4 Rb at 3.19–3.64 Å
Cl ×8 at 0.9392 0.9582 0.2988; neighbours 1 Tm at 2.62 Å, 5 Rb at 3.21–3.97 Å
Cl ×8 at 0.9429 0.7871 0.5611; neighbours 1 Tm at 2.57 Å, 4 Rb at 3.37–3.55 Å
Cl ×8 at 0.7502 0.6131 0.8103; neighbours 1 Tm at 2.61 Å, 4 Rb at 3.22–3.34 Å
Volume 307.4 Å³ per formula unit, formation energy -2394 kJ/mol

---

# Relaxed crystal structures (±0.03 eV per atom)

LiMn5O3F5
Space group Cm (No. 8), 28 atoms in the conventional cell
Cell: a = 10.885 Å, b = 6.233 Å, c = 6.266 Å, β = 124.99 °
Li ×2 at 0.8937 0.5000 0.6521
Mn ×2 at 0.5209 0.5000 0.9895
Mn ×2 at 0.7195 0.0000 0.2274
Mn ×4 at 0.6255 0.2372 0.6385
Mn ×2 at 0.8758 0.5000 0.1296
O ×2 at 0.6026 0.0000 0.3808
O ×2 at 0.6108 0.0000 0.8495
O ×2 at 0.6488 0.5000 0.8621
F ×4 at 0.8715 0.2606 0.3842
F ×4 at 0.8762 0.7404 0.8634
F ×2 at 0.6313 0.5000 0.3869
Volume 174.2 Å³ per formula unit, formation energy -35.30 eV per formula unit

MgNi8Ti8O24
Space group P1 (No. 1), 41 atoms in the conventional cell
Cell: a = 5.529 Å, b = 8.982 Å, c = 8.994 Å, α = 67.46 °, β = 83.97 °, γ = 83.98 °
Mg ×1 at 0.4972 0.9997 0.5009
Ti ×1 at 0.6994 0.1808 0.1655
Ti ×1 at 0.8608 0.0814 0.5965
Ti ×1 at 0.7958 0.5771 0.0648
Ti ×1 at 0.2885 0.5858 0.5648
Ti ×1 at 0.6948 0.4248 0.4322
Ti ×1 at 0.2105 0.4270 0.9216
Ti ×1 at 0.1553 0.9053 0.3974
Ti ×1 at 0.6797 0.9275 0.9338
Ni ×1 at 0.2943 0.0745 0.0754
Ni ×1 at 0.1912 0.6677 0.1706
Ni ×1 at 0.2305 0.1873 0.6841
Ni ×1 at 0.2972 0.3278 0.3211
Ni ×1 at 0.6893 0.6714 0.6780
Ni ×1 at 0.8041 0.3292 0.8241
Ni ×1 at 0.7816 0.8093 0.3192
Ni ×1 at 0.2917 0.8236 0.8312
O ×1 at 0.6562 0.3743 0.2138
O ×1 at 0.8260 0.0391 0.3770
O ×1 at 0.9848 0.2216 0.0377
O ×1 at 0.9945 0.2852 0.4757
O ×1 at 0.1448 0.4709 0.1125
O ×1 at 0.1537 0.3849 0.7274
O ×1 at 0.1360 0.8687 0.2136
O ×1 at 0.3494 0.1133 0.2887
O ×1 at 0.3585 0.0228 0.8767
O ×1 at 0.3520 0.5241 0.3828
O ×1 at 0.5307 0.2111 0.5287
O ×1 at 0.5106 0.7178 0.0270
O ×1 at 0.4902 0.2844 0.9763
O ×1 at 0.4774 0.7876 0.4710
O ×1 at 0.6462 0.4693 0.6158
O ×1 at 0.6544 0.9760 0.1182
O ×1 at 0.6659 0.8934 0.7068
O ×1 at 0.8525 0.1146 0.7892
O ×1 at 0.8362 0.6061 0.2784
O ×1 at 0.8454 0.5280 0.8823
O ×1 at 0.9822 0.7132 0.5293
O ×1 at 0.9699 0.7776 0.9697
O ×1 at 0.1657 0.9677 0.6096
O ×1 at 0.3362 0.6181 0.7808
Volume 409.2 Å³ per formula unit, formation energy -99.27 eV per formula unit

RbSr2I5
Space group P2_1/c (No. 14), 32 atoms in the conventional cell
Cell: a = 9.992 Å, b = 8.943 Å, c = 14.211 Å, β = 90.19 °
Rb ×4 at 0.5072 0.9463 0.3320
Sr ×4 at 0.0020 0.9713 0.3205
Sr ×4 at 0.2494 0.9265 0.0057
I ×4 at 0.5395 0.8233 0.0841
I ×4 at 0.2197 0.1638 0.1839
I ×4 at 0.2310 0.6882 0.2817
I ×4 at 0.2171 0.5419 0.0020
I ×4 at 0.0416 0.3365 0.4021
Volume 317.5 Å³ per formula unit, formation energy -15.39 eV per formula unit

CaMg2C3O9
Space group C2/c (No. 15), 60 atoms in the conventional cell
Cell: a = 22.173 Å, b = 4.692 Å, c = 5.816 Å, β = 90.38 °
Ca ×4 at 0.7500 0.7500 0.0000
Mg ×8 at 0.4223 0.7454 0.3311
C ×4 at 0.5000 0.7523 0.7500
C ×8 at 0.6570 0.2370 0.0824
O ×8 at 0.3862 0.3829 0.5064
O ×8 at 0.5434 0.8885 0.8462
O ×8 at 0.7047 0.3615 0.1577
O ×8 at 0.3453 0.9648 0.4053
O ×4 at 0.5000 0.4775 0.7500
Volume 151.3 Å³ per formula unit, formation energy -35.70 eV per formula unit